Relaxed crystal structure (computed, from a machine-learned potential, ±3 kJ/mol per atom)

### Li9Co5Mn2O16
Space group Cm (No. 8), 64 atoms in the conventional cell
Cell: a = 11.349 Å, b = 5.616 Å, c = 7.994 Å, β = 91.29 °
Li ×2 at 0.7527 0.5000 0.9992
Li ×4 at 0.6217 0.7679 0.7630
Li ×4 at 0.8785 0.2608 0.2371
Li ×2 at 0.9974 0.0000 0.4995
Li ×2 at 0.7476 0.0000 0.0006
Li ×2 at 0.5025 0.0000 0.5006
Li ×2 at 0.9998 0.5000 0.9998
Mn ×2 at 0.5001 0.5000 1.0000
Mn ×2 at 0.7504 0.5000 0.4999
Co ×4 at 0.8760 0.2513 0.7517
Co ×4 at 0.6239 0.7525 0.2482
Co ×2 at 0.7494 0.0000 0.5000
O ×4 at 0.6193 0.7368 0.0112
O ×2 at 0.9883 0.5000 0.7460
O ×2 at 0.7423 0.5000 0.2631
O ×4 at 0.8639 0.2495 0.5083
O ×2 at 0.9909 0.0000 0.7602
O ×2 at 0.7378 0.0000 0.2622
O ×4 at 0.8809 0.2366 0.9888
O ×2 at 0.7601 0.5000 0.7379
O ×2 at 0.5084 0.5000 0.2394
O ×4 at 0.6358 0.2540 0.4918
O ×2 at 0.7600 0.0000 0.7375
O ×2 at 0.5121 0.0000 0.2541
Volume 254.7 Å³ per formula unit, formation energy -5880 kJ/mol

---

Relaxed crystal structures (±0.05 eV per atom)

### Al2O3
Space group P1 (No. 1), 100 atoms in the conventional cell
Cell: a = 9.759 Å, b = 10.059 Å, c = 10.778 Å, α = 86.00 °, β = 87.75 °, γ = 89.72 °
Al: neighbours 4 to 6 O at 1.69–2.32 Å
O: neighbours 2 to 4 Al at 1.69–2.32 Å
Volume 52.7 Å³ per formula unit, formation energy -16.30 eV per formula unit

### NaBa2ReO6
Space group Fm-3m (No. 225), 40 atoms in the conventional cell
Cell: a = 8.244 Å
Ba ×8 at 0.2500 0.2500 0.2500; neighbours 12 O at 2.92 Å
Na ×4 at 0.0000 0.0000 0.5000; neighbours 6 O at 2.25 Å
Re ×4 at 0.0000 0.0000 0.0000; neighbours 6 O at 1.87 Å
O ×24 at 0.0000 0.0000 0.2270; neighbours 1 Re at 1.87 Å, 1 Na at 2.25 Å, 4 Ba at 2.92 Å
Volume 140.1 Å³ per formula unit, formation energy -25.22 eV per formula unit

### La2WTe6O18
Space group P3c1 (No. 158), 54 atoms in the conventional cell
Cell: a = 6.783 Å, c = 20.147 Å
La ×2 at 0.6667 0.3333 0.2567; neighbours 10 O at 2.48–2.98 Å
La ×2 at 0.3333 0.6667 0.7416; neighbours 10 O at 2.51–2.80 Å
Te ×6 at 0.6341 0.6337 0.0850; neighbours 4 O at 1.86–2.19 Å
Te ×6 at 0.3716 0.3708 0.9140; neighbours 4 O at 1.84–2.15 Å
W ×2 at 0.0000 0.0000 0.2209; neighbours 4 O at 1.78 Å
O ×6 at 0.4255 0.3279 0.0612; neighbours 2 Te at 1.90–2.11 Å
O ×6 at 0.5760 0.6728 0.9389; neighbours 2 Te at 1.88–2.13 Å
O ×2 at 0.3333 0.6667 0.1027; neighbours 3 Te at 2.19 Å, 1 La at 2.80 Å
O ×2 at 0.6667 0.3333 0.9046; neighbours 3 Te at 2.15 Å, 1 La at 2.98 Å
O ×6 at 0.2447 0.2493 0.2510; neighbours 1 W at 1.78 Å, 2 La at 2.59–2.63 Å
O ×6 at 0.6186 0.5826 0.1760; neighbours 1 Te at 1.86 Å, 2 La at 2.48–2.63 Å
O ×6 at 0.3971 0.4269 0.8243; neighbours 1 Te at 1.84 Å, 2 La at 2.51–2.60 Å
O ×2 at 0.0000 0.0000 0.1318; neighbours 1 W at 1.79 Å
Volume 401.4 Å³ per formula unit, formation energy -50.56 eV per formula unit

### YbNi4Au
Space group F-43m (No. 216), 24 atoms in the conventional cell
Cell: a = 6.876 Å
Yb ×4 at 0.2500 0.7500 0.2500; neighbours 12 Ni at 2.85 Å, 4 Au at 2.98 Å
Ni ×16 at 0.6256 0.6256 0.1256; neighbours 6 Ni at 2.42–2.44 Å, 3 Au at 2.85 Å, 3 Yb at 2.85 Å
Au ×4 at 0.5000 0.5000 0.5000; neighbours 12 Ni at 2.85 Å, 4 Yb at 2.98 Å
Volume 81.3 Å³ per formula unit, formation energy -1.75 eV per formula unit